# Crystal structures of NiGe3 (calculated, ±0.6 kcal/mol)

1) P1, 65.6 Å³ per formula unit, relative energy 0.0 kcal/mol; a = 3.885 Å, b = 4.098 Å, c = 4.636 Å, α = 111.9 °, β = 91.9 °, γ = 104.8 °
   Ni (0.071, 0.071, 0.206): 7 Ge at 2.36–2.64 Å
   Ge (0.677, 0.391, 0.079): 3 Ni at 2.44–2.64 Å, 5 Ge at 2.60–2.87 Å
   Ge (0.204, 0.559, 0.749): 2 Ni at 2.50–2.54 Å, 4 Ge at 2.66–2.87 Å
   Ge (0.548, 0.979, 0.466): 2 Ni at 2.36–2.42 Å, 5 Ge at 2.60–2.87 Å

2) Pm-3m, 63.2 Å³ per formula unit, relative energy 18.1 kcal/mol; a = 3.983 Å
   Ni (0.500, 0.500, 0.500): 12 Ge at 2.82 Å
   Ge (0.500, 0.000, 0.000): 4 Ni at 2.82 Å, 8 Ge at 2.82 Å